## Crystal structure (calculated, ±0.03 eV per atom)

Co2V2Se2O11
Space group P2_1/m (No. 11), 34 atoms in the conventional cell
Cell: a = 4.762 Å, b = 8.838 Å, c = 10.594 Å, β = 101.15 °
V ×4; neighbours 5 O at 1.64–2.08 Å
Co ×4; neighbours 6 O at 2.07–2.11 Å
Se ×2; neighbours 3 O at 1.70 Å
Se ×2; neighbours 3 O at 1.67–1.74 Å
O ×2; neighbours 1 Se at 1.70 Å, 2 Co at 2.07 Å
O ×4; neighbours 1 V at 1.65 Å, 1 Co at 2.07 Å
O ×4; neighbours 1 Se at 1.74 Å, 2 V at 2.04–2.08 Å
O ×4; neighbours 1 Se at 1.71 Å, 2 Co at 2.07 Å
O ×2; neighbours 1 Se at 1.67 Å, 2 Co at 2.11 Å
O ×4; neighbours 1 V at 1.64 Å, 1 Co at 2.08 Å
O ×2; neighbours 2 V at 1.81 Å
Volume 218.7 Å³ per formula unit, formation energy -27.69 eV per formula unit

## Crystal structure (±0.7 kcal/mol per atom)

### Co2SiO4
Space group Imma (No. 74), 56 atoms in the conventional cell
Cell: a = 5.726 Å, b = 11.461 Å, c = 8.297 Å
Co ×8 at 0.2500 0.6240 0.2500; neighbours 6 O at 2.05–2.13 Å
Co ×4 at 0.0000 0.2500 0.0288; neighbours 6 O at 2.04–2.12 Å
Co ×4 at 0.0000 0.0000 0.0000; neighbours 6 O at 2.07–2.13 Å
Si ×8 at 0.5000 0.6212 0.8832; neighbours 4 O at 1.63–1.69 Å
O ×16 at 0.7360 0.8770 0.9929; neighbours 1 Si at 1.63 Å, 3 Co at 2.07–2.13 Å
O ×8 at 0.5000 0.4870 0.2444; neighbours 1 Si at 1.63 Å, 3 Co at 2.12 Å
O ×4 at 0.0000 0.7500 0.2169; neighbours 5 Co at 2.04 Å
O ×4 at 0.5000 0.2500 0.2159; neighbours 2 Si at 1.69 Å, 1 Co at 2.12 Å
Volume 68.1 Å³ per formula unit, formation energy -337 kcal/mol